## Crystal structures (calculated, ±0.03 eV/atom)

### HgSb2O6
Space group P4_2/mnm (No. 136), 18 atoms in the conventional cell
Cell: a = 4.813 Å, c = 9.579 Å
Hg ×2; neighbours 6 O at 2.21–2.30 Å
Sb ×4; neighbours 6 O at 1.98–2.00 Å
O ×4; neighbours 2 Sb at 2.00 Å, 1 Hg at 2.21 Å
O ×8; neighbours 2 Sb at 1.98 Å, 1 Hg at 2.30 Å
Volume 110.9 Å³ per formula unit, formation energy -1.298 eV/atom

### Sr2CuSe2Cl2O6
Space group P2_1/c (No. 14), 26 atoms in the conventional cell
Cell: a = 5.221 Å, b = 6.483 Å, c = 13.161 Å, β = 111.62 °
Sr ×4; neighbours 7 O at 2.52–3.30 Å, 3 Cl at 2.97–3.23 Å
Cu ×2; neighbours 4 O at 1.99 Å, 2 Cl at 2.69 Å
Se ×4; neighbours 3 O at 1.66–1.72 Å
Cl ×4; neighbours 1 Cu at 2.69 Å, 3 Sr at 2.97–3.23 Å
O ×4; neighbours 1 Se at 1.72 Å, 1 Cu at 1.99 Å, 2 Sr at 2.66–2.80 Å
O ×4; neighbours 1 Se at 1.66 Å, 3 Sr at 2.52–3.30 Å
O ×4; neighbours 1 Se at 1.71 Å, 1 Cu at 1.99 Å, 2 Sr at 2.59–2.92 Å
Volume 207.1 Å³ per formula unit, formation energy -1.880 eV/atom

* * *

## Crystal structures (±0.05 eV/atom)

### K5Na3Ta7NbO24
Space group Cm (No. 8), 80 atoms in the conventional cell
Cell: a = 11.240 Å, b = 11.221 Å, c = 7.923 Å, β = 90.10 °
K ×2 at 0.7515 0.0000 0.7483
K ×4 at 0.5018 0.7503 0.7481
K ×2 at 0.2522 0.0000 0.7481
K ×2 at 0.2520 0.0000 0.2494
Na ×2 at 0.7627 0.0000 0.2418
Na ×4 at 0.5127 0.7508 0.2423
Ta ×2 at 0.0050 0.0000 0.9973
Ta ×2 at 0.0040 0.0000 0.4944
Ta ×4 at 0.2553 0.2509 0.9987
Ta ×4 at 0.2566 0.2490 0.4951
Ta ×2 at 0.5053 0.0000 0.9943
Nb ×2 at 0.5092 0.0000 0.4901
O ×4 at 0.8713 0.1237 0.0076
O ×4 at 0.8706 0.1236 0.4982
O ×4 at 0.6220 0.8748 0.0068
O ×4 at 0.6211 0.8748 0.5006
O ×4 at 0.6210 0.3738 0.0051
O ×4 at 0.6205 0.3739 0.4997
O ×4 at 0.3729 0.1261 0.0066
O ×4 at 0.3718 0.1257 0.4999
O ×2 at 0.9961 0.0000 0.7522
O ×2 at 0.9948 0.0000 0.2514
O ×4 at 0.7471 0.7509 0.7527
O ×4 at 0.7426 0.7519 0.2520
O ×2 at 0.4967 0.0000 0.7535
O ×2 at 0.4970 0.0000 0.2524
Volume 499.6 Å³ per formula unit, formation energy -2.889 eV/atom

---

### HoNi3
Space group R-3m (No. 166), 36 atoms in the conventional cell
Cell: a = 4.927 Å, c = 24.184 Å
Ho ×6 at 0.0000 0.0000 0.8610
Ho ×3 at 0.0000 0.0000 0.0000
Ni ×18 at 0.4994 0.5006 0.9177
Ni ×3 at 0.6667 0.3333 0.8333
Ni ×6 at 0.3333 0.6667 0.9997
Volume 56.5 Å³ per formula unit, formation energy -0.414 eV/atom
Same arrangement of atoms: GdNi3, TmFe3, SmCo3, DyFe3

---

### Li6Mn2C4SO16
Space group Fd-3 (No. 203), 232 atoms in the conventional cell, origin choice 2
Cell: a = 13.145 Å
Li ×48 at 0.3750 0.3750 0.0892
Mn ×16 at 0.5000 0.7500 0.7500
C ×32 at 0.5227 0.2273 0.0227
S ×8 at 0.1250 0.1250 0.1250
O ×32 at 0.0602 0.0602 0.0602
O ×96 at 0.0451 0.4797 0.8429
Volume 283.9 Å³ per formula unit, formation energy -1.996 eV/atom
Same arrangement of atoms: Li6Ni2C4SO16, Na6Bi2C4SO16, Li6V2C4SO16, Li6Co2C4SO16